# Relaxed crystal structures (calculated, machine-learned potential, ±5 kJ/mol per atom)

Ca3ReN3
Space group P2_1/m (No. 11), 14 atoms in the conventional cell
Cell: a = 7.358 Å, b = 4.987 Å, c = 7.416 Å, β = 119.34 °
Ca ×2 at 0.2633 0.7500 0.3555; neighbours 5 N at 2.50–2.79 Å
Ca ×2 at 0.6311 0.7500 0.8995; neighbours 5 N at 2.50–2.78 Å
Ca ×2 at 0.0979 0.7500 0.7628; neighbours 5 N at 2.43–3.10 Å
Re ×2 at 0.3227 0.2500 0.6618; neighbours 3 N at 1.83–1.91 Å
N ×2 at 0.3031 0.2500 0.4036; neighbours 1 Re at 1.85 Å, 5 Ca at 2.52–2.79 Å
N ×2 at 0.5974 0.2500 0.8934; neighbours 1 Re at 1.91 Å, 5 Ca at 2.43–2.78 Å
N ×2 at 0.1054 0.2500 0.7158; neighbours 1 Re at 1.83 Å, 5 Ca at 2.50–3.10 Å
Volume 118.6 Å³ per formula unit, formation energy −480 kJ/mol

Ca11Re2N10
Space group Pmn2_1 (No. 31), 46 atoms in the conventional cell
Cell: a = 3.589 Å, b = 14.319 Å, c = 15.835 Å
Ca ×2 at 0.0000 0.2915 0.4804; neighbours 6 N at 2.45–3.01 Å
Ca ×2 at 0.0000 0.9032 0.0445; neighbours 5 N at 2.44–2.66 Å
Ca ×2 at 0.0000 0.4947 0.9526; neighbours 5 N at 2.36–2.56 Å
Ca ×2 at 0.0000 0.7035 0.1700; neighbours 3 N at 2.21–2.48 Å
Ca ×2 at 0.0000 0.7179 0.7814; neighbours 7 N at 2.50–3.19 Å
Ca ×2 at 0.0000 0.1044 0.3486; neighbours 6 N at 2.41–3.19 Å
Ca ×2 at 0.0000 0.4849 0.6093; neighbours 5 N at 2.42–2.50 Å
Ca ×2 at 0.0000 0.9018 0.6547; neighbours 4 N at 2.41–2.53 Å
Ca ×2 at 0.0000 0.6932 0.3804; neighbours 3 N at 2.28–2.35 Å
Ca ×2 at 0.0000 0.3088 0.0853; neighbours 4 N at 2.36–2.47 Å
Ca ×2 at 0.0000 0.0805 0.9425; neighbours 4 N at 2.29–2.77 Å
Re ×2 at 0.0000 0.1328 0.7499; neighbours 3 N at 1.78–1.84 Å
Re ×2 at 0.0000 0.4866 0.2832; neighbours 2 N at 1.75 Å
N ×2 at 0.0000 0.8110 0.9148; neighbours 6 Ca at 2.41–2.54 Å
N ×2 at 0.0000 0.6123 0.0572; neighbours 6 Ca at 2.21–2.57 Å
N ×2 at 0.0000 0.6175 0.5069; neighbours 6 Ca at 2.28–2.56 Å
N ×2 at 0.0000 0.9788 0.5149; neighbours 6 Ca at 2.29–3.19 Å
N ×2 at 0.0000 0.2106 0.8394; neighbours 1 Re at 1.80 Å, 3 Ca at 2.35–2.48 Å
N ×2 at 0.0000 0.1963 0.2039; neighbours 6 Ca at 2.41–2.64 Å
N ×2 at 0.0000 0.0126 0.7788; neighbours 1 Re at 1.78 Å, 4 Ca at 2.53–2.77 Å
N ×2 at 0.0000 0.4317 0.1843; neighbours 1 Re at 1.75 Å, 5 Ca at 2.36–3.19 Å
N ×2 at 0.0000 0.1809 0.6423; neighbours 1 Re at 1.84 Å, 5 Ca at 2.48–3.01 Å
N ×2 at 0.0000 0.4161 0.3746; neighbours 1 Re at 1.77 Å, 5 Ca at 2.45–3.01 Å
Volume 406.9 Å³ per formula unit, formation energy −1444 kJ/mol

Ca5Rh2N6
Space group C2/c (No. 15), 52 atoms in the conventional cell
Cell: a = 10.091 Å, b = 6.578 Å, c = 11.996 Å, β = 105.56 °
Ca ×4 at 0.0000 0.3924 0.7500; neighbours 6 N at 2.48–2.64 Å
Ca ×8 at 0.0587 0.7472 0.0004; neighbours 6 N at 2.46–2.63 Å
Ca ×8 at 0.6655 0.3851 0.7350; neighbours 6 N at 2.49–2.79 Å
Rh ×8 at 0.2613 0.5706 0.5343; neighbours 3 N at 1.87–1.93 Å, 1 Rh at 2.49 Å
N ×8 at 0.1335 0.5536 0.6279; neighbours 1 Rh at 1.93 Å, 5 Ca at 2.48–2.51 Å
N ×8 at 0.7872 0.5635 0.6080; neighbours 1 Rh at 1.87 Å, 5 Ca at 2.49–2.79 Å
N ×8 at 0.9472 0.0572 0.6246; neighbours 1 Rh at 1.90 Å, 5 Ca at 2.46–2.64 Å
Volume 191.8 Å³ per formula unit, formation energy −514 kJ/mol

Ca7RhN6
Space group C2/c (No. 15), 56 atoms in the conventional cell
Cell: a = 16.896 Å, b = 6.320 Å, c = 11.726 Å, β = 133.72 °
Ca ×8 at 0.2506 0.5259 0.9531; neighbours 4 N at 2.42–2.51 Å
Ca ×8 at 0.1187 0.8818 0.1482; neighbours 5 N at 2.32–2.69 Å
Ca ×8 at 0.1205 0.6219 0.5880; neighbours 5 N at 2.34–2.68 Å
Ca ×4 at 0.0000 0.2358 0.2500; neighbours 4 N at 2.42–2.58 Å
Rh ×4 at 0.0000 0.7326 0.2500; neighbours 4 N at 1.93–2.05 Å
N ×8 at 0.9394 0.9431 0.0727; neighbours 1 Rh at 2.05 Å, 5 Ca at 2.32–2.53 Å
N ×8 at 0.9379 0.5577 0.3065; neighbours 1 Rh at 1.93 Å, 5 Ca at 2.34–2.58 Å
N ×8 at 0.2488 0.1413 0.3496; neighbours 6 Ca at 2.42–2.69 Å
Volume 226.2 Å³ per formula unit, formation energy −824 kJ/mol

Ca3Rh2N4
Space group C2/c (No. 15), 36 atoms in the conventional cell
Cell: a = 10.725 Å, b = 8.700 Å, c = 5.333 Å, β = 90.16 °
Ca ×8 at 0.6183 0.6410 0.4568; neighbours 6 N at 2.45–2.81 Å
Ca ×4 at 0.5000 0.9032 0.7500; neighbours 6 N at 2.37–2.65 Å
Rh ×8 at 0.2842 0.1202 0.9141; neighbours 4 N at 1.96–2.23 Å, 1 Rh at 2.55 Å
N ×8 at 0.6089 0.6694 0.9813; neighbours 2 Rh at 1.96–2.23 Å, 5 Ca at 2.47–2.81 Å
N ×8 at 0.3445 0.0819 0.5626; neighbours 2 Rh at 2.01–2.03 Å, 4 Ca at 2.37–2.54 Å
Volume 124.4 Å³ per formula unit, formation energy −224 kJ/mol

CaRhN2
Space group Pbca (No. 61), 64 atoms in the conventional cell
Cell: a = 4.906 Å, b = 9.845 Å, c = 17.277 Å
Ca ×8 at 0.2501 0.9978 0.9378; neighbours 6 N at 2.44–2.52 Å
Ca ×8 at 0.2556 0.2504 0.8127; neighbours 6 N at 2.42–2.54 Å
Rh ×8 at 0.2102 0.0235 0.6884; neighbours 4 N at 1.96–1.99 Å
Rh ×8 at 0.3027 0.2735 0.5643; neighbours 4 N at 1.94–2.02 Å
N ×8 at 0.1832 0.4958 0.7976; neighbours 2 Rh at 1.96 Å, 3 Ca at 2.44–2.54 Å
N ×8 at 0.1904 0.2486 0.9523; neighbours 2 Rh at 1.94–2.02 Å, 3 Ca at 2.43–2.50 Å
N ×8 at 0.2435 0.4677 0.5782; neighbours 2 Rh at 1.95–1.99 Å, 3 Ca at 2.45–2.52 Å
N ×8 at 0.2435 0.2215 0.6735; neighbours 2 Rh at 1.97 Å, 3 Ca at 2.42–2.54 Å
Volume 52.2 Å³ per formula unit, formation energy 8 kJ/mol

Ca3RhN3
Space group P6_3/m (No. 176), 14 atoms in the conventional cell
Cell: a = 7.291 Å, c = 4.940 Å
Ca ×6 at 0.9035 0.6372 0.2500; neighbours 5 N at 2.43–2.84 Å
Rh ×2 at 0.6667 0.3333 0.7500; neighbours 3 N at 1.91 Å
N ×6 at 0.9005 0.6160 0.7500; neighbours 1 Rh at 1.91 Å, 5 Ca at 2.43–2.84 Å
Volume 113.7 Å³ per formula unit, formation energy −382 kJ/mol

Ca3Ru3N5
Space group P-1 (No. 2), 22 atoms in the conventional cell
Cell: a = 5.951 Å, b = 6.749 Å, c = 8.272 Å, α = 104.84 °, β = 106.80 °, γ = 94.41 °
Ca ×2 at 0.8090 0.4067 0.6122; neighbours 5 N at 2.43–2.99 Å
Ca ×2 at 0.6632 0.8774 0.8795; neighbours 6 N at 2.29–2.84 Å
Ca ×2 at 0.6416 0.6641 0.1825; neighbours 7 N at 2.35–2.89 Å
Ru ×2 at 0.9233 0.3195 0.9880; neighbours 4 N at 1.90–2.09 Å, 1 Ru at 2.47 Å
Ru ×2 at 0.6930 0.9219 0.5533; neighbours 4 N at 1.91–2.21 Å, 2 Ru at 2.62–2.68 Å
Ru ×2 at 0.1232 0.8589 0.7294; neighbours 4 N at 1.97–2.07 Å, 1 Ru at 2.68 Å
N ×2 at 0.9663 0.0982 0.8062; neighbours 3 Ru at 1.92–2.21 Å, 4 Ca at 2.55–2.99 Å
N ×2 at 0.8619 0.6987 0.4969; neighbours 2 Ru at 1.91–2.06 Å, 3 Ca at 2.44–2.49 Å
N ×2 at 0.7339 0.5356 0.8916; neighbours 2 Ru at 2.03–2.09 Å, 4 Ca at 2.35–2.57 Å
N ×2 at 0.3811 0.9236 0.6199; neighbours 3 Ru at 1.95–2.08 Å, 3 Ca at 2.42–2.88 Å
N ×2 at 0.3196 0.7715 0.9276; neighbours 2 Ru at 1.90–1.97 Å, 4 Ca at 2.29–2.89 Å
Volume 151.7 Å³ per formula unit, formation energy −197 kJ/mol